## Relaxed crystal structures (calculated, machine-learned potential, ±0.9 kcal/mol per atom)

Co3S
Space group P-1 (No. 2), 8 atoms in the conventional cell
Cell: a = 4.206 Å, b = 4.938 Å, c = 4.956 Å, α = 61.91 °, β = 88.68 °, γ = 78.07 °
Co ×2 at 0.8126 0.7703 0.9167; neighbours 3 S at 2.16–2.93 Å, 6 Co at 2.46–2.56 Å
Co ×2 at 0.7339 0.9222 0.3382; neighbours 4 S at 2.15–2.91 Å, 3 Co at 2.46–2.55 Å
Co ×2 at 0.6764 0.3421 0.7618; neighbours 4 S at 2.16–2.91 Å, 4 Co at 2.49–2.56 Å
S ×2 at 0.2002 0.6555 0.6650; neighbours 11 Co at 2.15–2.93 Å
Volume 44.3 Å³ per formula unit, formation energy 0 kcal/mol

---

CoS
Space group P6_3/mmc (No. 194), 4 atoms in the conventional cell
Cell: a = 3.360 Å, c = 5.204 Å
Co ×2 at 0.0000 0.0000 0.5000; neighbours 6 S at 2.34 Å
S ×2 at 0.6667 0.3333 0.7500; neighbours 6 Co at 2.34 Å
Volume 25.4 Å³ per formula unit, formation energy -20 kcal/mol
Same arrangement of atoms: FeSe, VSe, LiI, RhSe

---

CoS2
Space group Pa-3 (No. 205), 12 atoms in the conventional cell
Cell: a = 5.513 Å
Co ×4 at 0.0000 0.5000 0.5000; neighbours 6 S at 2.32 Å
S ×8 at 0.3903 0.1097 0.8903; neighbours 1 S at 2.09 Å, 3 Co at 2.32 Å
Volume 41.9 Å³ per formula unit, formation energy -34 kcal/mol
Same arrangement of atoms: ZnSe2, RuS2, CdSe2, RhS2

---

CoSbS
Space group Pbca (No. 61), 24 atoms in the conventional cell
Cell: a = 5.835 Å, b = 5.897 Å, c = 11.626 Å
Co ×8 at 0.5152 0.3187 0.3601; neighbours 3 S at 2.29–2.36 Å, 3 Sb at 2.51–2.53 Å
Sb ×8 at 0.3713 0.6943 0.4304; neighbours 1 S at 2.49 Å, 3 Co at 2.51–2.53 Å
S ×8 at 0.6257 0.9451 0.3143; neighbours 3 Co at 2.29–2.36 Å, 1 Sb at 2.49 Å
Volume 50.0 Å³ per formula unit, formation energy -30 kcal/mol

---

CoSbS
Space group Pmn2_1 (No. 31), 6 atoms in the conventional cell
Cell: a = 3.601 Å, b = 4.829 Å, c = 5.817 Å
Co ×2 at 0.0000 0.2811 0.9995; neighbours 3 S at 2.28–2.34 Å, 3 Sb at 2.47 Å
Sb ×2 at 0.0000 0.0392 0.3736; neighbours 3 Co at 2.47 Å, 1 S at 2.52 Å
S ×2 at 0.5000 0.5444 0.1345; neighbours 3 Co at 2.28–2.34 Å, 1 Sb at 2.52 Å
Volume 50.6 Å³ per formula unit, formation energy -33 kcal/mol

---

CoU2Se2S3
Space group C2/c (No. 15), 32 atoms in the conventional cell
Cell: a = 14.707 Å, b = 6.336 Å, c = 7.056 Å, β = 97.85 °
U ×8 at 0.0992 0.7729 0.5819; neighbours 5 S at 2.67–2.94 Å, 3 Se at 2.93–2.96 Å
Co ×4 at 0.2500 0.7500 0.0000; neighbours 2 S at 2.46 Å, 4 Se at 2.49–2.54 Å
Se ×8 at 0.2805 0.5798 0.6897; neighbours 2 Co at 2.49–2.54 Å, 3 U at 2.93–2.96 Å
S ×4 at 0.5000 0.5759 0.7500; neighbours 4 U at 2.76–2.77 Å
S ×8 at 0.0905 0.6226 0.9318; neighbours 1 Co at 2.46 Å, 3 U at 2.67–2.94 Å
Volume 162.8 Å³ per formula unit, formation energy -256 kcal/mol

## Relaxed crystal structures (±0.04 eV/atom)

### Co3Sn2S2
Space group R-3m (No. 166), 21 atoms in the conventional cell
Cell: a = 5.343 Å, c = 13.043 Å
Co ×9 at 0.0000 0.5000 0.5000
Sn ×3 at 0.3333 0.6667 0.1667
Sn ×3 at 0.6667 0.3333 0.3333
S ×6 at 0.3333 0.6667 0.3838
Volume 107.5 Å³ per formula unit, formation energy -0.428 eV/atom

### Co2Ta9S6
Space group P-62m (No. 189), 34 atoms in the conventional cell
Cell: a = 10.244 Å, c = 6.570 Å
Ta ×6 at 0.7392 0.1897 0.0000
Ta ×6 at 0.4703 0.2604 0.5000
Ta ×6 at 0.5444 0.5444 0.7492
Co ×4 at 0.6667 0.3333 0.7801
S ×6 at 0.2950 0.2950 0.2617
S ×3 at 0.7303 0.7303 0.0000
S ×3 at 0.2712 0.0000 0.5000
Volume 298.5 Å³ per formula unit, formation energy -0.851 eV/atom

### CoTi2S4
Space group C2/m (No. 12), 14 atoms in the conventional cell
Cell: a = 12.656 Å, b = 3.388 Å, c = 5.869 Å, β = 117.35 °
Ti ×4 at 0.7555 0.5000 0.2672
Co ×2 at 0.0000 0.0000 0.0000
S ×4 at 0.6168 0.5000 0.4471
S ×4 at 0.8755 0.5000 0.0388
Volume 111.8 Å³ per formula unit, formation energy -1.302 eV/atom

### CoTi3S6
Space group P6_322 (No. 182), 20 atoms in the conventional cell
Cell: a = 5.754 Å, c = 11.599 Å
Ti ×2 at 0.0000 0.0000 0.5000
Ti ×4 at 0.6667 0.3333 0.0028
Co ×2 at 0.6667 0.3333 0.7500
S ×12 at 0.9952 0.6639 0.6297
Volume 166.3 Å³ per formula unit, formation energy -1.262 eV/atom

### CoTi4S8
Space group C2/m (No. 12), 26 atoms in the conventional cell
Cell: a = 11.229 Å, b = 6.777 Å, c = 8.083 Å, β = 133.59 °
Ti ×4 at 0.7579 0.5000 0.0058
Ti ×4 at 0.0000 0.2589 0.5000
Co ×2 at 0.5000 0.5000 0.0000
S ×4 at 0.4622 0.5000 0.6704
S ×4 at 0.4520 0.0000 0.6658
S ×8 at 0.2950 0.7473 0.8318
Volume 222.8 Å³ per formula unit, formation energy -1.370 eV/atom

### Tl2CoS2
Space group I4/mmm (No. 139), 10 atoms in the conventional cell
Cell: a = 5.348 Å, c = 7.543 Å
Tl ×4 at 0.0000 0.5000 0.0000
Co ×2 at 0.0000 0.0000 0.5000
S ×4 at 0.0000 0.0000 0.7792
Volume 107.8 Å³ per formula unit, formation energy -0.103 eV/atom

### CoU2S5
Space group C2/c (No. 15), 32 atoms in the conventional cell
Cell: a = 14.464 Å, b = 6.113 Å, c = 6.970 Å, β = 96.99 °
U ×8 at 0.1068 0.2146 0.0820
Co ×4 at 0.2500 0.2500 0.5000
S ×4 at 0.0000 0.9126 0.2500
S ×8 at 0.0906 0.3765 0.4299
S ×8 at 0.2786 0.4226 0.1877
Volume 152.9 Å³ per formula unit, formation energy -1.482 eV/atom

### Co2YS4
Space group C2/c (No. 15), 28 atoms in the conventional cell
Cell: a = 7.636 Å, b = 11.646 Å, c = 6.678 Å, β = 123.24 °
Y ×4 at 0.5000 0.3846 0.7500
Co ×4 at 0.7500 0.7500 0.0000
Co ×4 at 0.0000 0.5000 0.5000
S ×8 at 0.7319 0.4467 0.5399
S ×8 at 0.4153 0.7695 0.9130
Volume 124.2 Å³ per formula unit, formation energy -0.967 eV/atom